Crystal structures (calculated, from a machine-learned potential, ±5 kJ/mol per atom)

### Cr2Zr2F3
Space group Cm (No. 8), 28 atoms in the conventional cell
Cell: a = 8.002 Å, b = 10.388 Å, c = 5.328 Å, β = 106.32 °
Zr ×2 at 0.6221 0.5000 0.9824; neighbours 2 F at 2.20–2.32 Å
Zr ×4 at 0.5827 0.7560 0.5780; neighbours 3 F at 2.12–2.26 Å
Zr ×2 at 0.6842 0.0000 0.9652; neighbours 4 F at 2.14–2.29 Å
Cr ×4 at 0.3053 0.7380 0.0917; neighbours 2 F at 2.02–2.05 Å
Cr ×2 at 0.5102 0.5000 0.4195; neighbours 1 F at 2.28 Å, 1 Cr at 2.31 Å
Cr ×2 at 0.8108 0.5000 0.5402; neighbours 1 F at 2.13 Å, 1 Cr at 2.31 Å
F ×2 at 0.9061 0.5000 0.9557; neighbours 1 Cr at 2.13 Å, 2 Zr at 2.21–2.32 Å
F ×4 at 0.8742 0.7488 0.7501; neighbours 1 Cr at 2.05 Å, 2 Zr at 2.12–2.26 Å
F ×4 at 0.6654 0.1395 0.2888; neighbours 1 Cr at 2.02 Å, 2 Zr at 2.14–2.29 Å
F ×2 at 0.8550 0.0000 0.7196; neighbours 2 Zr at 2.14–2.20 Å, 1 Cr at 2.28 Å
Volume 106.3 Å³ per formula unit, formation energy -832 kJ/mol

---

### CaSO6
Space group Cc (No. 9), 32 atoms in the conventional cell
Cell: a = 5.931 Å, b = 17.201 Å, c = 5.523 Å, β = 113.51 °
Ca ×4 at 0.4190 0.6862 0.1556; neighbours 7 O at 2.29–2.84 Å
S ×4 at 0.4178 0.8297 0.6518; neighbours 4 O at 1.46–1.49 Å
O ×4 at 0.4886 0.7774 0.4789; neighbours 1 S at 1.49 Å, 2 Ca at 2.29–2.42 Å
O ×4 at 0.8553 0.7190 0.3407; neighbours 1 S at 1.49 Å, 2 Ca at 2.30–2.44 Å
O ×4 at 0.6327 0.8786 0.7886; neighbours 1 S at 1.46 Å, 1 Ca at 2.38 Å
O ×4 at 0.6935 0.6275 0.9974; neighbours 1 S at 1.46 Å, 1 Ca at 2.36 Å
O ×4 at 0.8519 0.5446 0.6042; neighbours 1 O at 1.19 Å
O ×4 at 0.1382 0.9437 0.9833; neighbours 1 O at 1.19 Å, 1 Ca at 2.84 Å
Volume 129.2 Å³ per formula unit, formation energy -1374 kJ/mol

---

### NiAu2F8
Space group P2_1/c (No. 14), 22 atoms in the conventional cell
Cell: a = 5.442 Å, b = 5.426 Å, c = 10.664 Å, β = 109.73 °
Ni ×2 at 0.5000 0.5000 0.5000; neighbours 6 F at 1.98–2.01 Å
Au ×4 at 0.1330 0.7061 0.1641; neighbours 4 F at 1.89–1.95 Å
F ×4 at 0.4342 0.6011 0.3099; neighbours 1 Au at 1.93 Å, 1 Ni at 2.01 Å
F ×4 at 0.8287 0.6898 0.5201; neighbours 1 Au at 1.92 Å, 1 Ni at 2.01 Å
F ×4 at 0.3351 0.7970 0.5443; neighbours 1 Au at 1.95 Å, 1 Ni at 1.98 Å
F ×4 at 0.9343 0.7977 0.7793; neighbours 1 Au at 1.89 Å
Volume 148.2 Å³ per formula unit, formation energy -1443 kJ/mol

---

### YNi3Al8
Space group Cm (No. 8), 24 atoms in the conventional cell
Cell: a = 14.432 Å, b = 4.018 Å, c = 6.768 Å, β = 98.96 °
Y ×2 at 0.3823 0.5000 0.7855; neighbours 13 Al at 2.87–3.59 Å, 5 Ni at 2.94–3.91 Å, 2 Y at 4.02 Å
Al ×2 at 0.2908 0.0000 0.4477; neighbours 4 Ni at 2.33–3.04 Å, 4 Al at 2.60–2.76 Å, 2 Y at 3.17 Å
Al ×2 at 0.1720 0.5000 0.5205; neighbours 3 Ni at 2.41–2.60 Å, 6 Al at 2.67–2.91 Å, 1 Y at 3.28 Å
Al ×2 at 0.3161 0.0000 0.0751; neighbours 4 Ni at 2.35–2.61 Å, 5 Al at 2.60–2.85 Å, 2 Y at 3.06 Å
Al ×2 at 0.1854 0.5000 0.9183; neighbours 5 Ni at 2.34–2.47 Å, 6 Al at 2.67–2.85 Å, 1 Y at 3.11 Å
Al ×2 at 0.4306 0.5000 0.2814; neighbours 1 Ni at 2.40 Å, 6 Al at 2.67–2.83 Å, 2 Y at 3.32–3.59 Å
Al ×2 at 0.0745 0.0000 0.7218; neighbours 2 Ni at 2.25–2.49 Å, 6 Al at 2.61–2.91 Å, 1 Y at 2.87 Å
Al ×2 at 0.4843 0.0000 0.5345; neighbours 7 Al at 2.61–2.93 Å, 2 Y at 3.14 Å
Al ×2 at 0.0334 0.5000 0.1310; neighbours 2 Ni at 2.54 Å, 4 Al at 2.78–2.93 Å, 2 Y at 3.56 Å
Ni ×2 at 0.2624 0.5000 0.2488; neighbours 7 Al at 2.34–2.51 Å, 2 Ni at 2.81 Å, 2 Y at 3.77–3.81 Å
Ni ×2 at 0.2316 0.0000 0.7484; neighbours 7 Al at 2.25–2.60 Å, 1 Ni at 2.85 Å, 2 Y at 2.94 Å
Ni ×2 at 0.1364 0.0000 0.0870; neighbours 7 Al at 2.47–3.04 Å, 3 Ni at 2.81–2.85 Å, 1 Y at 3.91 Å
Volume 193.8 Å³ per formula unit, formation energy -403 kJ/mol

---

### TmGe
Space group Cmcm (No. 63), 8 atoms in the conventional cell
Cell: a = 4.172 Å, b = 10.488 Å, c = 3.894 Å
Tm ×4 at 0.5000 0.1383 0.7500
Ge ×4 at 0.5000 0.4135 0.7500
Volume 42.6 Å³ per formula unit, formation energy -183 kJ/mol

### Pd7O8
Space group Pm-3 (No. 200), 15 atoms in the conventional cell
Cell: a = 5.625 Å
Pd ×1 at 0.0000 0.0000 0.0000
Pd ×6 at 0.5000 0.0000 0.2527
O ×8 at 0.2359 0.7641 0.2359
Volume 178.0 Å³ per formula unit, formation energy -612 kJ/mol

### KNO3
Space group Pmmn (No. 59), 10 atoms in the conventional cell, origin choice 2
Cell: a = 5.168 Å, b = 5.429 Å, c = 4.715 Å
K ×2 at 0.7500 0.7500 0.9009
N ×2 at 0.2500 0.7500 0.4910
O ×2 at 0.2500 0.7500 0.2249
O ×4 at 0.7500 0.4495 0.3776
Volume 66.1 Å³ per formula unit, formation energy -504 kJ/mol

### Ag2Ni3HP3O12
Space group Ima2 (No. 46), 84 atoms in the conventional cell
Cell: a = 13.227 Å, b = 6.476 Å, c = 10.493 Å
Ni ×8 at 0.1281 0.7471 0.7159
Ni ×4 at 0.0000 0.5000 0.9591
Ag ×4 at 0.2500 0.4087 0.4610
Ag ×4 at 0.0000 0.5000 0.4591
P ×8 at 0.9259 0.7472 0.7076
P ×4 at 0.7500 0.0623 0.4495
H ×4 at 0.7500 0.0404 0.6479
O ×8 at 0.8639 0.5581 0.6720
O ×8 at 0.0053 0.7877 0.5987
O ×8 at 0.0028 0.7122 0.8203
O ×8 at 0.8617 0.9348 0.7401
O ×8 at 0.6547 0.9376 0.4498
O ×4 at 0.7500 0.2409 0.3532
O ×4 at 0.7500 0.1691 0.5947
Volume 224.7 Å³ per formula unit, formation energy -3613 kJ/mol